## Crystal structures (calculated, ±5 kJ/mol per atom)

H7NO6
Space group P2_12_12_1 (No. 19), 56 atoms in the conventional cell
Cell: a = 3.380 Å, b = 9.436 Å, c = 14.569 Å
H ×4 at 0.7735 0.0730 0.6945; neighbours 1 O at 0.97 Å
H ×4 at 0.4442 0.9699 0.6652; neighbours 1 O at 0.98 Å
H ×4 at 0.8397 0.2857 0.3831; neighbours 1 O at 0.97 Å
H ×4 at 0.5596 0.1815 0.3327; neighbours 1 O at 0.97 Å
H ×4 at 0.8290 0.0859 0.4452; neighbours 1 O at 1.04 Å
H ×4 at 0.8773 0.9112 0.4611; neighbours 1 O at 1.00 Å
H ×4 at 0.8054 0.0170 0.5499; neighbours 1 O at 1.01 Å
N ×4 at 0.6797 0.7727 0.3342; neighbours 3 O at 1.24 Å
O ×4 at 0.5387 0.8880 0.3089; neighbours 1 N at 1.24 Å
O ×4 at 0.6850 0.6684 0.2804; neighbours 1 N at 1.26 Å
O ×4 at 0.8197 0.7579 0.4131; neighbours 1 N at 1.25 Å
O ×4 at 0.6011 0.0502 0.6429; neighbours 2 H at 0.97 Å
O ×4 at 0.9356 0.0067 0.4878; neighbours 3 H at 1.00–1.04 Å
O ×4 at 0.6665 0.2045 0.3929; neighbours 2 H at 0.97 Å
Volume 116.1 Å³ per formula unit, formation energy -1206 kJ/mol

MgHg2In
Space group C2/m (No. 12), 8 atoms in the conventional cell
Cell: a = 9.159 Å, b = 3.397 Å, c = 5.781 Å, β = 102.27 °
Mg ×2 at 0.5000 0.5000 0.0000; neighbours 6 Hg at 2.90–2.95 Å, 4 In at 3.35 Å, 2 Mg at 3.40 Å
In ×2 at 0.0000 0.5000 0.5000; neighbours 6 Hg at 2.97–3.03 Å, 4 Mg at 3.35 Å, 2 In at 3.40 Å
Hg ×4 at 0.7558 0.5000 0.7653; neighbours 3 Mg at 2.90–2.95 Å, 3 In at 2.97–3.03 Å, 2 Hg at 3.22 Å
Volume 87.9 Å³ per formula unit, formation energy -63 kJ/mol

MnSbSe2I
Space group C2/m (No. 12), 20 atoms in the conventional cell
Cell: a = 13.270 Å, b = 4.013 Å, c = 10.074 Å, β = 91.38 °
Mn ×2 at 0.5000 0.5000 0.5000; neighbours 2 Se at 2.75 Å, 4 I at 2.83 Å
Mn ×2 at 0.0000 0.0000 0.0000; neighbours 6 Se at 2.66–2.77 Å
Sb ×4 at 0.7066 0.0000 0.8150; neighbours 3 Se at 2.60–2.72 Å
Se ×4 at 0.5743 0.5000 0.7572; neighbours 2 Mn at 2.66–2.75 Å, 2 Sb at 2.72 Å
Se ×4 at 0.8617 0.5000 0.9457; neighbours 1 Sb at 2.60 Å, 2 Mn at 2.77 Å
I ×4 at 0.6365 0.0000 0.4224; neighbours 2 Mn at 2.83 Å
Volume 134.1 Å³ per formula unit, formation energy -303 kJ/mol